## Crystal structures of CaH2O2 (computed, from a machine-learned potential, ±7 meV/atom)

A) P-3m1, 53.8 Å³ per formula unit, energy above the lowest 0 meV/atom
   Ca: 6 O at 2.36 Å
   H: 1 O at 0.96 Å
   O: 1 H at 0.96 Å, 3 Ca at 2.36 Å
B) P3m1, 58.3 Å³ per formula unit, energy above the lowest 204 meV/atom
   Ca: 6 O at 2.35–2.45 Å
   H: 1 O at 0.97 Å
   H: 1 O at 0.96 Å
   O: 1 H at 0.97 Å, 3 Ca at 2.35 Å
   O: 1 H at 0.96 Å, 3 Ca at 2.45 Å
C) P2_1/c, 47.3 Å³ per formula unit, energy above the lowest 24 meV/atom
   Ca: 7 O at 2.34–2.59 Å
   H: 1 O at 0.96 Å
   H: 1 O at 0.97 Å
   O: 1 H at 0.96 Å, 3 Ca at 2.40–2.47 Å
   O: 1 H at 0.97 Å, 4 Ca at 2.34–2.59 Å